Au3Zn polymorphs (calculated, ±3 kJ/mol)

1) Cmce, 64.2 Å³ per formula unit, relative energy 0.0 kJ/mol; a = 16.649 Å, b = 5.552 Å, c = 5.553 Å
   Zn (0.635, 0.500, 0.000): 10 Au at 2.68–2.79 Å
   Au (0.000, 0.813, 0.187): 2 Zn at 2.68 Å, 9 Au at 2.84–2.94 Å
   Au (0.880, 0.000, 0.500): 4 Zn at 2.79 Å, 8 Au at 2.84–2.92 Å
   Au (0.750, 0.250, 0.750): 4 Zn at 2.74 Å, 8 Au at 2.78–2.92 Å
2) I4_1/acd, 64.2 Å³ per formula unit, relative energy 0.0 kJ/mol; a = 5.553 Å, c = 33.289 Å; origin choice 2
   Zn (0.500, 0.250, 0.308): 10 Au at 2.68–2.79 Å
   Au (0.687, 0.063, 0.375): 2 Zn at 2.68 Å, 9 Au at 2.84–2.94 Å
   Au (0.000, 0.250, 0.435): 4 Zn at 2.79 Å, 8 Au at 2.84–2.92 Å
   Au (0.250, 0.500, 0.500): 4 Zn at 2.74 Å, 8 Au at 2.78–2.92 Å


Crystal structures (±0.05 eV/atom)

### Ba2AuZn
Space group Fm-3m (No. 225), 16 atoms in the conventional cell
Cell: a = 7.979 Å
Ba ×8 at 0.2500 0.7500 0.7500; neighbours 4 Zn at 3.45 Å, 4 Au at 3.45 Å, 6 Ba at 3.99 Å
Zn ×4 at 0.5000 0.0000 0.5000; neighbours 8 Ba at 3.45 Å
Au ×4 at 0.0000 0.5000 0.0000; neighbours 8 Ba at 3.45 Å
Volume 127.0 Å³ per formula unit, formation energy -0.365 eV/atom

---

### CaFeBiO5
Space group P2_1/c (No. 14), 32 atoms in the conventional cell
Cell: a = 5.809 Å, b = 10.332 Å, c = 8.389 Å, β = 107.01 °
Ca ×4 at 0.5295 0.9021 0.1782; neighbours 6 O at 2.22–2.54 Å
Fe ×4 at 0.1112 0.6180 0.9390; neighbours 5 O at 1.89–2.26 Å
Bi ×4 at 0.0140 0.0985 0.1565; neighbours 6 O at 2.03–2.15 Å
O ×4 at 0.8501 0.0467 0.3448; neighbours 2 Fe at 1.91–2.26 Å, 1 Bi at 2.14 Å, 1 Ca at 2.48 Å
O ×4 at 0.2720 0.9814 0.3145; neighbours 1 Fe at 1.89 Å, 1 Bi at 2.07 Å, 1 Ca at 2.28 Å
O ×4 at 0.1664 0.2231 0.6849; neighbours 1 Fe at 1.97 Å, 1 Bi at 2.03 Å, 1 Ca at 2.22 Å
O ×4 at 0.7882 0.5454 0.5143; neighbours 2 Bi at 2.11–2.15 Å, 2 Ca at 2.38–2.54 Å
O ×4 at 0.7270 0.2809 0.5277; neighbours 1 Fe at 1.91 Å, 1 Bi at 2.11 Å, 1 Ca at 2.29 Å
Volume 120.4 Å³ per formula unit, formation energy -1.714 eV/atom

---

### Ca4Ta2O9
Space group P2_1/c (No. 14), 60 atoms in the conventional cell
Cell: a = 9.780 Å, b = 5.508 Å, c = 16.995 Å, β = 124.02 °
Ca ×2 at 0.5000 0.0000 0.5000; neighbours 6 O at 2.25–2.29 Å
Ca ×2 at 0.0000 0.0000 0.0000; neighbours 6 O at 2.26–2.28 Å
Ca ×4 at 0.2151 0.9974 0.2293; neighbours 8 O at 2.33–2.78 Å
Ca ×4 at 0.4540 0.4803 0.6050; neighbours 8 O at 2.31–2.91 Å
Ca ×4 at 0.8773 0.5182 0.0715; neighbours 8 O at 2.28–3.13 Å
Ta ×4 at 0.6743 0.4919 0.8359; neighbours 6 O at 1.90–2.13 Å
Ta ×4 at 0.1677 0.5109 0.3360; neighbours 6 O at 1.91–2.12 Å
O ×4 at 0.7236 0.5916 0.7349; neighbours 2 Ta at 2.08–2.10 Å, 2 Ca at 2.33–2.38 Å
O ×4 at 0.8780 0.3210 0.8988; neighbours 1 Ta at 1.90 Å, 4 Ca at 2.28–3.13 Å
O ×4 at 0.3019 0.7967 0.3708; neighbours 1 Ta at 1.92 Å, 4 Ca at 2.25–2.73 Å
O ×4 at 0.3284 0.3298 0.4467; neighbours 1 Ta at 1.92 Å, 4 Ca at 2.29–2.91 Å
O ×4 at 0.7641 0.7897 0.9036; neighbours 1 Ta at 1.91 Å, 4 Ca at 2.26–2.84 Å
O ×4 at 0.9434 0.1177 0.1067; neighbours 1 Ta at 1.91 Å, 3 Ca at 2.27–2.38 Å
O ×4 at 0.3776 0.8852 0.5761; neighbours 1 Ta at 1.92 Å, 3 Ca at 2.29–2.46 Å
O ×4 at 0.5457 0.1990 0.7498; neighbours 2 Ta at 2.07–2.13 Å, 3 Ca at 2.42–2.74 Å
O ×4 at 0.9799 0.7096 0.2177; neighbours 2 Ta at 2.05–2.12 Å, 3 Ca at 2.34–2.78 Å
Volume 189.7 Å³ per formula unit, formation energy -3.377 eV/atom

---

### MnXeSb3F23
Space group P2_1/c (No. 14), 112 atoms in the conventional cell
Cell: a = 10.902 Å, b = 10.504 Å, c = 18.684 Å, β = 124.97 °
Mn ×2 at 0.5000 0.5000 0.0000; neighbours 6 F at 2.08–2.11 Å
Mn ×2 at 0.0000 0.0000 0.0000; neighbours 6 F at 2.07–2.09 Å
Sb ×4 at 0.7919 0.7050 0.9955; neighbours 6 F at 1.85–1.93 Å
Sb ×4 at 0.3140 0.8006 0.0135; neighbours 6 F at 1.84–1.93 Å
Sb ×4 at 0.7790 0.9969 0.7450; neighbours 6 F at 1.85–1.92 Å
Xe ×4 at 0.2050 0.9503 0.7439; neighbours 5 F at 1.81–1.84 Å
F ×4 at 0.3276 0.0606 0.7388; neighbours 1 Xe at 1.81 Å
F ×4 at 0.2535 0.0530 0.8361; neighbours 1 Xe at 1.83 Å
F ×4 at 0.1932 0.8825 0.6492; neighbours 1 Xe at 1.84 Å
F ×4 at 0.0662 0.0713 0.6716; neighbours 1 Xe at 1.84 Å
F ×4 at 0.3845 0.8661 0.8150; neighbours 1 Xe at 1.84 Å
F ×4 at 0.6340 0.5892 0.9681; neighbours 1 Sb at 1.92 Å, 1 Mn at 2.09 Å
F ×4 at 0.9092 0.6472 0.1118; neighbours 1 Sb at 1.88 Å
F ×4 at 0.8764 0.5825 0.9655; neighbours 1 Sb at 1.85 Å
F ×4 at 0.9523 0.8205 0.0253; neighbours 1 Sb at 1.93 Å, 1 Mn at 2.08 Å
F ×4 at 0.6808 0.7683 0.8823; neighbours 1 Sb at 1.86 Å
F ×4 at 0.7091 0.8254 0.0284; neighbours 1 Sb at 1.85 Å
F ×4 at 0.4613 0.6759 0.0352; neighbours 1 Sb at 1.93 Å, 1 Mn at 2.08 Å
F ×4 at 0.4498 0.9298 0.0429; neighbours 1 Sb at 1.84 Å
F ×4 at 0.2494 0.8116 0.8963; neighbours 1 Sb at 1.88 Å
F ×4 at 0.1640 0.9242 0.9890; neighbours 1 Sb at 1.93 Å, 1 Mn at 2.07 Å
F ×4 at 0.1763 0.6706 0.9812; neighbours 1 Sb at 1.86 Å
F ×4 at 0.3721 0.7900 0.1281; neighbours 1 Sb at 1.86 Å
F ×4 at 0.8543 0.9737 0.8650; neighbours 1 Sb at 1.91 Å, 1 Mn at 2.09 Å
F ×4 at 0.9709 0.9683 0.7716; neighbours 1 Sb at 1.88 Å
F ×4 at 0.8286 0.1702 0.7669; neighbours 1 Sb at 1.88 Å
F ×4 at 0.7014 0.0249 0.6245; neighbours 1 Sb at 1.92 Å, 1 Mn at 2.11 Å
F ×4 at 0.5899 0.0294 0.7178; neighbours 1 Sb at 1.85 Å
F ×4 at 0.7404 0.8243 0.7241; neighbours 1 Sb at 1.85 Å
Volume 438.3 Å³ per formula unit, formation energy -2.017 eV/atom


Crystal structure (±5 kJ/mol per atom)

### CuAu2Zn
Space group Fm-3m (No. 225), 16 atoms in the conventional cell
Cell: a = 6.171 Å
Zn ×4 at 0.5000 0.5000 0.5000; neighbours 8 Au at 2.67 Å, 6 Cu at 3.09 Å
Cu ×4 at 0.0000 0.0000 0.0000; neighbours 8 Au at 2.67 Å, 6 Zn at 3.09 Å
Au ×8 at 0.7500 0.2500 0.7500; neighbours 4 Zn at 2.67 Å, 4 Cu at 2.67 Å, 6 Au at 3.09 Å
Volume 58.7 Å³ per formula unit, formation energy -75 kJ/mol


Crystal structures (±0.05 eV/atom)

### MnAu2Zn
Space group I-4m2 (No. 119), 8 atoms in the conventional cell
Cell: a = 3.923 Å, c = 8.173 Å
Mn ×2; neighbours 8 Au at 2.77–2.83 Å, 4 Zn at 2.83 Å
Zn ×2; neighbours 8 Au at 2.77–2.83 Å, 4 Mn at 2.83 Å
Au ×2; neighbours 4 Mn at 2.77 Å, 4 Au at 2.83 Å, 4 Zn at 2.83 Å
Au ×2; neighbours 4 Zn at 2.77 Å, 4 Mn at 2.83 Å, 4 Au at 2.83 Å
Volume 62.9 Å³ per formula unit, formation energy -0.257 eV/atom
Same arrangement of atoms: MnPdAu2, CuAu2Ga, Pd2AgSn, MgPd2Cu

### MnAu2Zn
Space group Fm-3m (No. 225), 16 atoms in the conventional cell
Cell: a = 6.316 Å
Mn ×4; neighbours 8 Au at 2.73 Å, 6 Zn at 3.16 Å
Zn ×4; neighbours 8 Au at 2.73 Å, 6 Mn at 3.16 Å
Au ×8; neighbours 4 Mn at 2.73 Å, 4 Zn at 2.73 Å, 6 Au at 3.16 Å
Volume 63.0 Å³ per formula unit, formation energy -0.271 eV/atom
Same arrangement of atoms: Nb2TcFe, Sc2TcAl, Mg2IrPt, Nb2ReCu